MSiO3 (Pm-3m), M = Mg, Ca, Sr and Ba (calculated, machine-learned potential, ±3 kJ/mol per atom)

compound: MgSiO3, CaSiO3, SrSiO3, BaSiO3
a (Å): 3.479, 3.557, 3.638, 3.767
volume per formula unit (Å³): 42.1, 45.0, 48.1, 53.4
M–O distance (Å): 2.46, 2.52, 2.57, 2.66
formation energy from the elements (kJ/mol): -1332, -1553, -1519, -1392

---

GSn3 (P6_3/mmc), G = Ga, In and Tl (±5 kJ/mol per atom)

compound: GaSn3, InSn3, TlSn3
a (Å): 6.489, 6.609, 6.700
c (Å): 5.350, 5.495, 5.498
formation energy from the elements (kJ/mol): 33, 24, 32

---

TSn3 (P6_3/mmc), T = Sc, Ti, V, Mn and Zn

compound: ScSn3, TiSn3, VSn3, MnSn3, ZnSn3
a (Å): 6.240, 6.151, 6.200, 6.376, 6.441
c (Å): 5.661, 5.512, 5.406, 5.397, 5.314
volume per formula unit (Å³): 95.4, 90.3, 90.0, 95.0, 95.5
formation energy (kJ/mol): -105, 20, 117, 62, 53

---

JSnN (P6_3mc), J = K, Rb and Cs (±0.05 eV/atom)

compound: KSnN, RbSnN, CsSnN
a (Å): 3.396, 3.433, 3.504
c (Å): 12.021, 12.573, 13.161
volume per formula unit (Å³): 60.0, 64.2, 70.0
energy of formation (eV/atom): -0.099, -0.037, 0.017

---

SrEO3 (Pm-3m), E = Eu, Dy, Ho and Tm (±0.03 eV/atom)

- SrEuO3: a 4.324 Å, volume per formula unit 80.8 Å³, E–O distance 2.16 Å, formation energy from the elements -2.567 eV/atom
- SrDyO3: a 4.224 Å, volume per formula unit 75.4 Å³, E–O distance 2.11 Å, formation energy from the elements -3.051 eV/atom
- SrHoO3: a 4.229 Å, volume per formula unit 75.6 Å³, E–O distance 2.11 Å, formation energy from the elements -2.939 eV/atom
- SrTmO3: a 4.201 Å, volume per formula unit 74.2 Å³, E–O distance 2.10 Å, formation energy from the elements -2.967 eV/atom

---

SrQO3 (Pm-3m), Q = Sc, Ti, V, Co, Cu and Zn (±0.03 eV per atom)

- SrScO3: a 4.102 Å, volume per formula unit 69.0 Å³, Q–O distance 2.05 Å, formation energy from the elements -15.09 eV per formula unit
- SrTiO3: a 3.888 Å, volume per formula unit 58.8 Å³, Q–O distance 1.94 Å, formation energy from the elements -17.38 eV per formula unit
- SrVO3: a 3.822 Å, volume per formula unit 55.8 Å³, Q–O distance 1.91 Å, formation energy from the elements -15.00 eV per formula unit
- SrCoO3: a 3.800 Å, volume per formula unit 54.9 Å³, Q–O distance 1.90 Å, formation energy from the elements -9.51 eV per formula unit
- SrCuO3: a 3.831 Å, volume per formula unit 56.2 Å³, Q–O distance 1.92 Å, formation energy from the elements -7.34 eV per formula unit
- SrZnO3: a 3.923 Å, volume per formula unit 60.4 Å³, Q–O distance 1.96 Å, formation energy from the elements -7.98 eV per formula unit